Crystal structure (computed, ±3 kJ/mol per atom)

### Ce2ZrSe5
Space group Pnma (No. 62), 32 atoms in the conventional cell
Cell: a = 11.876 Å, b = 8.435 Å, c = 7.631 Å
Ce ×8 at 0.3267 0.4990 0.9474; neighbours 9 Se at 2.98–3.64 Å
Zr ×4 at 0.4901 0.7500 0.4236; neighbours 7 Se at 2.67–2.83 Å
Se ×4 at 0.3096 0.7500 0.6480; neighbours 1 Zr at 2.74 Å, 4 Ce at 3.06–3.12 Å
Se ×4 at 0.2103 0.7500 0.1657; neighbours 1 Zr at 2.70 Å, 4 Ce at 3.03 Å
Se ×4 at 0.4951 0.7500 0.0540; neighbours 1 Zr at 2.82 Å, 4 Ce at 2.98–3.02 Å
Se ×8 at 0.4227 0.4620 0.3236; neighbours 2 Zr at 2.67–2.83 Å, 3 Ce at 3.10–3.64 Å
Volume 191.1 Å³ per formula unit, formation energy -1565 kJ/mol